Relaxed crystal structure (calculated, ±4 kJ/mol per atom)

MgUO3
Space group Amm2 (No. 38), 10 atoms in the conventional cell
Cell: a = 3.587 Å, b = 4.173 Å, c = 10.346 Å
Mg ×2 at 0.5000 0.5000 0.5282
U ×2 at 0.0000 0.0000 0.3464
O ×2 at 0.5000 0.0000 0.4794
O ×2 at 0.0000 0.5000 0.4306
O ×2 at 0.5000 0.5000 0.7161
Volume 77.4 Å³ per formula unit, formation energy -1584 kJ/mol